# Relaxed crystal structures (calculated, machine-learned potential, ±0.05 eV per atom)

### LiSrAs
Space group Pnma (No. 62), 12 atoms in the conventional cell
Cell: a = 7.596 Å, b = 4.487 Å, c = 8.003 Å
Sr ×4 at 0.0072 0.7500 0.7051; neighbours 6 Li at 3.13–3.56 Å, 6 As at 3.15–3.58 Å, 6 Sr at 3.87–4.49 Å
Li ×4 at 0.1578 0.7500 0.0720; neighbours 4 As at 2.66–2.91 Å, 6 Sr at 3.13–3.56 Å
As ×4 at 0.2757 0.7500 0.4055; neighbours 4 Li at 2.66–2.91 Å, 6 Sr at 3.15–3.58 Å
Volume 68.2 Å³ per formula unit, formation energy -3.57 eV per formula unit

### LuAs
Space group Pm-3m (No. 221), 2 atoms in the conventional cell
Cell: a = 3.475 Å
Lu ×1 at 0.5000 0.5000 0.5000; neighbours 8 As at 3.01 Å, 6 Lu at 3.48 Å
As ×1 at 0.0000 0.0000 0.0000; neighbours 8 Lu at 3.01 Å
Volume 42.0 Å³ per formula unit, formation energy -2.21 eV per formula unit

### LuNi4As2
Space group P4_2/mnm (No. 136), 14 atoms in the conventional cell
Cell: a = 7.157 Å, c = 3.728 Å
Lu ×2 at 0.0000 0.0000 0.0000; neighbours 6 As at 2.86–2.89 Å, 12 Ni at 3.15 Å, 2 Lu at 3.73 Å
Ni ×8 at 0.6557 0.0882 0.5000; neighbours 3 As at 2.37 Å, 6 Ni at 2.56–2.60 Å, 3 Lu at 3.15 Å
As ×4 at 0.2176 0.2176 0.5000; neighbours 6 Ni at 2.37 Å, 3 Lu at 2.86–2.89 Å
Volume 95.5 Å³ per formula unit, formation energy -4.95 eV per formula unit


# Relaxed crystal structures (±1.2 kcal/mol per atom)

### Lu2Ni12As7
Space group P-6 (No. 174), 21 atoms in the conventional cell
Cell: a = 9.319 Å, c = 3.743 Å
Lu ×1 at 0.0000 0.0000 0.0000; neighbours 6 As at 2.91 Å, 12 Ni at 3.09–3.26 Å, 2 Lu at 3.74 Å
Lu ×1 at 0.3333 0.6667 0.5000; neighbours 6 As at 2.91 Å, 12 Ni at 3.03–3.65 Å, 2 Lu at 3.74 Å
Ni ×3 at 0.8203 0.6133 0.0000; neighbours 4 As at 2.26–2.36 Å, 7 Ni at 2.57–2.78 Å, 1 Lu at 3.12 Å
Ni ×3 at 0.0460 0.7619 0.5000; neighbours 4 As at 2.32–2.39 Å, 5 Ni at 2.63–2.69 Å, 3 Lu at 3.09–3.21 Å
Ni ×3 at 0.1050 0.3908 0.0000; neighbours 4 As at 2.30–2.39 Å, 5 Ni at 2.57–2.96 Å, 3 Lu at 3.03–3.26 Å
Ni ×3 at 0.8810 0.4296 0.5000; neighbours 5 As at 2.43–2.59 Å, 9 Ni at 2.68–3.00 Å, 1 Lu at 3.65 Å
As ×1 at 0.6667 0.3333 0.0000; neighbours 9 Ni at 2.26–2.55 Å
As ×3 at 0.7811 0.7437 0.5000; neighbours 7 Ni at 2.32–2.43 Å, 2 Lu at 2.91 Å
As ×3 at 0.0738 0.6202 0.0000; neighbours 7 Ni at 2.30–2.59 Å, 2 Lu at 2.91 Å
Volume 281.5 Å³ per formula unit, formation energy -298 kcal/mol

---

### Mg3As2
Space group Ia-3 (No. 206), 80 atoms in the conventional cell
Cell: a = 12.316 Å
Mg ×48 at 0.1453 0.8794 0.6139; neighbours 4 As at 2.59–2.70 Å, 4 Mg at 3.30 Å
As ×24 at 0.5000 0.7500 0.9776; neighbours 6 Mg at 2.59–2.70 Å
As ×8 at 0.2500 0.7500 0.7500; neighbours 6 Mg at 2.65 Å
Volume 116.8 Å³ per formula unit, formation energy -91 kcal/mol

---

### MgAs4
Space group P4_12_12 (No. 92), 20 atoms in the conventional cell
Cell: a = 5.377 Å, c = 15.780 Å
Mg ×4 at 0.8015 0.8015 0.5000; neighbours 6 As at 2.70–2.91 Å
As ×8 at 0.4030 0.4772 0.8750; neighbours 2 As at 2.41 Å, 2 Mg at 2.70 Å
As ×8 at 0.6736 0.0677 0.2031; neighbours 3 As at 2.41–2.46 Å, 1 Mg at 2.91 Å
Volume 114.1 Å³ per formula unit, formation energy -34 kcal/mol

---

### MgAs
Space group R32 (No. 155), 18 atoms in the conventional cell
Cell: a = 6.874 Å, c = 9.282 Å
Mg ×9 at 0.7004 0.0338 0.1667; neighbours 6 As at 2.68–2.87 Å, 2 Mg at 3.12 Å
As ×3 at 0.3333 0.6667 0.6667; neighbours 6 Mg at 2.68 Å
As ×6 at 0.3333 0.6667 0.0335; neighbours 1 As at 2.47 Å, 6 Mg at 2.81–2.87 Å
Volume 42.2 Å³ per formula unit, formation energy -22 kcal/mol

---

### Mg5As
Space group Cmm2 (No. 35), 12 atoms in the conventional cell
Cell: a = 4.017 Å, b = 13.235 Å, c = 4.892 Å
Mg ×2 at 0.0000 0.0000 0.9976; neighbours 2 As at 2.76 Å, 8 Mg at 3.02–3.28 Å
Mg ×4 at 0.5000 0.1698 0.0324; neighbours 1 As at 2.84 Å, 10 Mg at 2.92–3.41 Å
Mg ×4 at 0.0000 0.8471 0.5258; neighbours 2 As at 2.93 Å, 10 Mg at 3.07–3.41 Å
As ×2 at 0.5000 0.0000 0.3859; neighbours 8 Mg at 2.76–2.93 Å
Volume 130.0 Å³ per formula unit, formation energy -19 kcal/mol

---

### Mg2As
Space group Cmcm (No. 63), 12 atoms in the conventional cell
Cell: a = 4.161 Å, b = 17.122 Å, c = 4.546 Å
Mg ×4 at 0.0000 0.5667 0.7500; neighbours 2 As at 2.66 Å, 3 Mg at 3.22–3.37 Å
Mg ×4 at 0.0000 0.7635 0.7500; neighbours 4 As at 2.60–2.70 Å, 5 Mg at 3.12–3.37 Å
As ×4 at 0.5000 0.6633 0.7500; neighbours 6 Mg at 2.60–2.70 Å
Volume 81.0 Å³ per formula unit, formation energy -31 kcal/mol